Reactions of solids, 0 K (calculated)

K2Te + Er2Te3 → 2 KErTe2
Formation energies (kcal/mol): K2Te -82.0; Er2Te3 -190.4; KErTe2 -150.8.
ΔE = 2×(-150.8) − 1×(-82.0) − 1×(-190.4) ≈ -29 ± 6 kcal/mol

Sb2O5 + 3 Er2O3 → 2 Er3SbO7
Formation energies (kcal/mol): Sb2O5 -243; Er2O3 -454; Er3SbO7 -845.
ΔE = 2×(-845) − 1×(-243) − 3×(-454) = -85 ± 8 kcal/mol

2 SrCl2 + RbCl → RbSr2Cl5
Formation energies (kcal/mol): SrCl2 -200.2; RbCl -104.2; RbSr2Cl5 -508.8.
ΔE = 1×(-508.8) − 2×(-200.2) − 1×(-104.2) ≈ -4 ± 1.3 kcal/mol

2 CoO + TcO2 → Co2TcO4
Formation energies (kcal/mol): CoO -55.6; TcO2 -107.2; Co2TcO4 -221.5.
ΔE = 1×(-221.5) − 2×(-55.6) − 1×(-107.2) ≈ -3 ± 3 kcal/mol